Crystal structures (calculated, ±0.03 eV per atom)

KNiV5O22
Space group P-1 (No. 2), 58 atoms in the conventional cell
Cell: a = 9.463 Å, b = 9.521 Å, c = 10.915 Å, α = 68.37 °, β = 69.00 °, γ = 62.74 °
K ×2; neighbours 7 O at 2.68–3.27 Å
V ×2; neighbours 6 O at 1.69–2.14 Å
V ×2; neighbours 6 O at 1.61–2.36 Å
V ×2; neighbours 6 O at 1.60–2.31 Å
V ×2; neighbours 6 O at 1.69–2.11 Å
V ×2; neighbours 6 O at 1.60–2.36 Å
Ni ×2; neighbours 6 O at 1.87–2.14 Å
O ×2; neighbours 3 V at 1.84–2.01 Å
O ×2; neighbours 2 V at 1.69–2.00 Å
O ×2; neighbours 2 V at 1.69–2.07 Å, 1 K at 2.93 Å
O ×2; neighbours 6 V at 2.09–2.36 Å
O ×2; neighbours 2 V at 1.80–1.82 Å
O ×2; neighbours 2 V at 1.77–1.85 Å
O ×2; neighbours 1 V at 1.61 Å, 1 K at 2.73 Å
O ×2; neighbours 1 V at 1.60 Å, 1 K at 2.68 Å
O ×2; neighbours 1 V at 1.69 Å, 1 Ni at 1.93 Å
O ×2; neighbours 2 V at 1.71–1.99 Å, 1 K at 2.91 Å
O ×2; neighbours 1 Ni at 1.87 Å, 2 V at 1.90–1.95 Å
O ×2; neighbours 3 V at 1.83–2.11 Å
O ×2; neighbours 1 V at 1.60 Å, 1 K at 2.69 Å
O ×2; neighbours 2 V at 1.78–1.85 Å
O ×2; neighbours 1 O at 1.21 Å, 1 Ni at 2.14 Å
O ×2; neighbours 1 O at 1.21 Å, 1 Ni at 2.08 Å
O ×2; neighbours 1 O at 1.21 Å, 1 Ni at 2.09 Å
O ×2; neighbours 1 O at 1.21 Å
O ×2; neighbours 1 O at 1.21 Å, 1 K at 3.27 Å
O ×2; neighbours 1 O at 1.21 Å, 1 Ni at 2.13 Å
O ×2; neighbours 1 O at 1.21 Å, 1 K at 3.09 Å
O ×2; neighbours 1 O at 1.21 Å
Volume 395.5 Å³ per formula unit, formation energy -44.42 eV per formula unit

MgMn6O9F3
Space group P1 (No. 1), 19 atoms in the conventional cell
Cell: a = 5.011 Å, b = 5.088 Å, c = 8.611 Å, α = 86.75 °, β = 86.82 °, γ = 77.31 °
Mg ×1; neighbours 4 O at 1.94–2.13 Å, 2 F at 1.99–2.05 Å
Mn ×1; neighbours 4 O at 1.89–1.93 Å, 2 F at 2.15–2.52 Å
Mn ×1; neighbours 4 O at 1.85–1.96 Å, 2 F at 2.06–2.12 Å
Mn ×1; neighbours 4 O at 1.73–1.93 Å, 2 F at 1.95–2.10 Å
Mn ×1; neighbours 4 O at 1.90–1.92 Å, 1 F at 2.26 Å
Mn ×1; neighbours 4 O at 1.86–1.96 Å, 1 F at 2.16 Å
Mn ×1; neighbours 5 O at 1.86–2.30 Å
O ×1; neighbours 3 Mn at 1.88–2.30 Å, 1 Mg at 2.13 Å
O ×1; neighbours 2 Mn at 1.73–1.89 Å
O ×1; neighbours 3 Mn at 1.86–1.93 Å
O ×1; neighbours 3 Mn at 1.94–1.96 Å, 1 Mg at 1.94 Å
O ×1; neighbours 3 Mn at 1.86–1.92 Å
O ×1; neighbours 3 Mn at 1.87–1.92 Å
O ×1; neighbours 3 Mn at 1.93–1.96 Å, 1 Mg at 1.99 Å
O ×1; neighbours 3 Mn at 1.87–1.93 Å
O ×1; neighbours 2 Mn at 1.85–1.90 Å, 1 Mg at 2.02 Å
F ×1; neighbours 1 Mg at 2.05 Å, 3 Mn at 2.06–2.52 Å
F ×1; neighbours 1 Mg at 1.99 Å, 2 Mn at 2.10–2.12 Å
F ×1; neighbours 3 Mn at 1.95–2.26 Å
Volume 213.6 Å³ per formula unit, formation energy -41.34 eV per formula unit

Cs2MgFe2S4
Space group C2 (No. 5), 18 atoms in the conventional cell
Cell: a = 7.393 Å, b = 11.687 Å, c = 6.242 Å, β = 119.51 °
Cs ×2; neighbours 10 S at 3.50–4.22 Å
Cs ×2; neighbours 10 S at 3.46–4.49 Å
Mg ×2; neighbours 4 S at 2.43–2.48 Å
Fe ×2; neighbours 4 S at 2.36–2.38 Å
Fe ×2; neighbours 4 S at 2.37 Å
S ×4; neighbours 2 Fe at 2.37 Å, 1 Mg at 2.43 Å, 5 Cs at 3.48–4.22 Å
S ×4; neighbours 2 Fe at 2.36–2.38 Å, 1 Mg at 2.48 Å, 5 Cs at 3.46–4.49 Å
Volume 234.7 Å³ per formula unit, formation energy -9.61 eV per formula unit

Polymorphs of KMg14Ni (±2 kcal/mol)

a) Amm2, 369.6 Å³ per formula unit, relative energy 0.0 kcal/mol; a = 10.297 Å, b = 6.310 Å, c = 11.379 Å
   K: 2 Ni at 3.22 Å, 14 Mg at 3.22–4.10 Å
   Mg: 8 to 12 Mg at 3.02–3.52 Å, 0 to 1 Ni at 2.67–3.07 Å, 0 to 2 K at 3.22–4.10 Å
   Ni: 8 Mg at 2.67–3.07 Å, 2 K at 3.22 Å
b) P-6m2, 368.0 Å³ per formula unit, relative energy 1.7 kcal/mol; a = 6.412 Å, c = 10.336 Å
   K: 12 Mg at 3.21–3.39 Å
   Mg: 10 to 12 Mg at 2.99–3.41 Å, 0 to 2 Ni at 2.92–3.21 Å, 0 to 2 K at 3.21–3.39 Å
   Ni: 12 Mg at 2.92–3.21 Å